Crystal structures (computed, machine-learned potential, ±0.7 kcal/mol per atom)

### Na5In2Ti2SiP5O24
Space group P1 (No. 1), 117 atoms in the conventional cell
Cell: a = 8.757 Å, b = 8.794 Å, c = 21.876 Å, α = 89.77 °, β = 89.59 °, γ = 60.15 °
Na: neighbours 5 to 8 O at 2.25–3.04 Å
Ti: neighbours 6 O at 1.80–2.14 Å
In: neighbours 6 O at 2.03–2.24 Å
Si: neighbours 4 O at 1.58–1.69 Å
P: neighbours 4 O at 1.49–1.58 Å
O: neighbours 0 to 1 P at 1.49–1.58 Å, 0 to 1 In at 2.03–2.24 Å, 0 to 3 Na at 2.25–3.04 Å, 0 to 1 Ti at 1.80–2.14 Å, 0 to 1 Si at 1.58–1.69 Å
Volume 487.1 Å³ per formula unit, formation energy -2375 kcal/mol

---

### Na4InTiSi2PO12
Space group Cc (No. 9), 84 atoms in the conventional cell
Cell: a = 15.185 Å, b = 8.999 Å, c = 8.875 Å, β = 124.20 °
Na ×4 at 0.1809 0.9272 0.6172; neighbours 7 O at 2.36–2.87 Å
Na ×4 at 0.0208 0.3850 0.2359; neighbours 7 O at 2.34–3.01 Å
Na ×4 at 0.3180 0.4419 0.8900; neighbours 8 O at 2.40–3.04 Å
Na ×4 at 0.2606 0.2483 0.5145; neighbours 6 O at 2.34–2.53 Å
Ti ×4 at 0.1058 0.2517 0.6537; neighbours 6 O at 1.89–2.11 Å
In ×4 at 0.3936 0.2548 0.3428; neighbours 6 O at 2.02–2.23 Å
Si ×4 at 0.0019 0.0477 0.2590; neighbours 4 O at 1.60–1.67 Å
Si ×4 at 0.1470 0.5930 0.5392; neighbours 4 O at 1.58–1.66 Å
P ×4 at 0.3483 0.1058 0.9550; neighbours 4 O at 1.52–1.55 Å
O ×4 at 0.3252 0.1380 0.0973; neighbours 1 P at 1.52 Å, 1 In at 2.09 Å, 1 Na at 2.37 Å
O ×4 at 0.4146 0.4605 0.2720; neighbours 1 Si at 1.60 Å, 1 In at 2.04 Å, 2 Na at 2.40–2.84 Å
O ×4 at 0.5328 0.1433 0.4849; neighbours 1 Si at 1.58 Å, 1 In at 2.02 Å, 1 Na at 2.35 Å
O ×4 at 0.1560 0.3661 0.8655; neighbours 1 Si at 1.66 Å, 1 Ti at 1.89 Å, 2 Na at 2.44–2.81 Å
O ×4 at 0.0725 0.0758 0.7278; neighbours 1 Si at 1.67 Å, 1 Ti at 1.89 Å, 2 Na at 2.70–2.87 Å
O ×4 at 0.9592 0.3327 0.5166; neighbours 1 P at 1.55 Å, 1 Ti at 1.98 Å, 2 Na at 3.01–3.04 Å
O ×4 at 0.2332 0.3255 0.2295; neighbours 1 Si at 1.62 Å, 1 In at 2.14 Å, 3 Na at 2.42–2.45 Å
O ×4 at 0.4330 0.3375 0.5952; neighbours 1 Si at 1.60 Å, 1 In at 2.10 Å, 3 Na at 2.34–2.59 Å
O ×4 at 0.3387 0.0617 0.4266; neighbours 1 P at 1.52 Å, 1 In at 2.23 Å, 3 Na at 2.42–2.62 Å
O ×4 at 0.2653 0.1843 0.7749; neighbours 1 P at 1.54 Å, 1 Ti at 2.11 Å, 3 Na at 2.34–2.63 Å
O ×4 at 0.0877 0.1398 0.4433; neighbours 1 Si at 1.63 Å, 1 Ti at 2.00 Å, 3 Na at 2.36–2.68 Å
O ×4 at 0.1547 0.4118 0.5589; neighbours 1 Si at 1.64 Å, 1 Ti at 2.01 Å, 3 Na at 2.37–2.58 Å
Volume 250.8 Å³ per formula unit, formation energy -1299 kcal/mol

---

### Na3InTiSiP2O12
Space group Cc (No. 9), 240 atoms in the conventional cell
Cell: a = 15.330 Å, b = 8.849 Å, c = 21.679 Å, β = 90.84 °
Na ×4 at 0.0025 0.0067 0.5019; neighbours 6 O at 2.37–2.56 Å
Na ×4 at 0.3298 0.0079 0.8285; neighbours 6 O at 2.36–2.55 Å
Na ×4 at 0.1610 0.4185 0.1633; neighbours 7 O at 2.29–2.94 Å
Na ×4 at 0.0022 0.6305 0.2439; neighbours 7 O at 2.33–2.65 Å
Na ×4 at 0.3128 0.6798 0.2281; neighbours 6 O at 2.34–2.64 Å
Na ×4 at 0.3342 0.6451 0.5808; neighbours 8 O at 2.28–3.04 Å
Na ×4 at 0.1610 0.2112 0.5979; neighbours 7 O at 2.26–2.76 Å
Na ×4 at 0.3503 0.6779 0.9128; neighbours 7 O at 2.30–2.90 Å
Na ×4 at 0.1692 0.1341 0.9170; neighbours 7 O at 2.32–2.82 Å
Ti ×4 at 0.0017 0.9991 0.6496; neighbours 6 O at 1.86–2.16 Å
Ti ×4 at 0.3387 0.9886 0.9771; neighbours 6 O at 1.87–2.07 Å
Ti ×4 at 0.1681 0.5089 0.3158; neighbours 6 O at 1.81–2.13 Å
In ×4 at 0.0045 0.0055 0.3565; neighbours 6 O at 2.03–2.28 Å
In ×4 at 0.3261 0.9905 0.6811; neighbours 6 O at 2.03–2.23 Å
In ×4 at 0.1663 0.4963 0.0182; neighbours 6 O at 2.02–2.16 Å
Si ×4 at 0.1465 0.8498 0.2548; neighbours 4 O at 1.58–1.66 Å
Si ×4 at 0.3381 0.3025 0.5803; neighbours 4 O at 1.60–1.66 Å
Si ×4 at 0.3175 0.3419 0.9212; neighbours 4 O at 1.59–1.70 Å
P ×4 at 0.3522 0.3554 0.2526; neighbours 4 O at 1.52–1.56 Å
P ×4 at 0.0036 0.2912 0.2509; neighbours 4 O at 1.50–1.58 Å
P ×4 at 0.1817 0.8649 0.5765; neighbours 4 O at 1.51–1.55 Å
P ×4 at 0.4802 0.8571 0.5853; neighbours 4 O at 1.51–1.56 Å
P ×4 at 0.0165 0.3687 0.9109; neighbours 4 O at 1.49–1.55 Å
P ×4 at 0.1689 0.7909 0.9227; neighbours 4 O at 1.51–1.56 Å
O ×4 at 0.4049 0.3838 0.3111; neighbours 1 P at 1.52 Å, 1 In at 2.10 Å, 1 Na at 2.43 Å
O ×4 at 0.4875 0.7021 0.3086; neighbours 1 P at 1.50 Å, 1 In at 2.04 Å
O ×4 at 0.1117 0.9085 0.3190; neighbours 1 Si at 1.58 Å, 1 In at 2.03 Å, 1 Na at 2.32 Å
O ×4 at 0.0742 0.1221 0.6985; neighbours 1 Si at 1.65 Å, 1 Ti at 1.87 Å, 2 Na at 2.65–2.69 Å
O ×4 at 0.0139 0.8217 0.6953; neighbours 1 P at 1.58 Å, 1 Ti at 1.86 Å
O ×4 at 0.3950 0.5695 0.6954; neighbours 1 P at 1.56 Å, 1 Ti at 2.03 Å, 2 Na at 2.64–2.72 Å
O ×4 at 0.2471 0.8393 0.6301; neighbours 1 P at 1.54 Å, 1 In at 2.11 Å, 2 Na at 2.43–2.74 Å
O ×4 at 0.3140 0.1882 0.6344; neighbours 1 Si at 1.60 Å, 1 In at 2.03 Å, 2 Na at 2.34–2.47 Å
O ×4 at 0.4419 0.9074 0.6459; neighbours 1 P at 1.51 Å, 1 In at 2.08 Å, 1 Na at 2.33 Å
O ×4 at 0.4186 0.0930 0.0310; neighbours 1 P at 1.56 Å, 1 Ti at 1.92 Å, 1 Na at 2.87 Å
O ×4 at 0.3470 0.8007 0.0166; neighbours 1 Si at 1.66 Å, 1 Ti at 1.87 Å, 1 Na at 2.50 Å
O ×4 at 0.2299 0.0622 0.0219; neighbours 1 P at 1.55 Å, 1 Ti at 2.05 Å, 1 Na at 2.52 Å
O ×4 at 0.0642 0.4517 0.9607; neighbours 1 P at 1.49 Å, 1 In at 2.02 Å
O ×4 at 0.1734 0.7173 0.9857; neighbours 1 P at 1.51 Å, 1 In at 2.08 Å, 1 Na at 2.52 Å
O ×4 at 0.2719 0.3880 0.9838; neighbours 1 Si at 1.59 Å, 1 In at 2.03 Å, 1 Na at 2.32 Å
O ×4 at 0.2469 0.6095 0.3635; neighbours 1 Si at 1.70 Å, 1 Ti at 1.81 Å, 1 Na at 2.82 Å
O ×4 at 0.1698 0.3271 0.3704; neighbours 1 P at 1.54 Å, 1 Ti at 2.00 Å, 1 Na at 2.90 Å
O ×4 at 0.0559 0.5877 0.3478; neighbours 1 P at 1.55 Å, 1 Ti at 1.99 Å, 1 Na at 2.42 Å
O ×4 at 0.4059 0.5635 0.4175; neighbours 1 Si at 1.60 Å, 1 In at 2.09 Å, 2 Na at 2.30–2.39 Å
O ×4 at 0.0909 0.1030 0.4223; neighbours 1 P at 1.52 Å, 1 In at 2.12 Å, 2 Na at 2.37–2.42 Å
O ×4 at 0.0188 0.8032 0.4206; neighbours 1 P at 1.54 Å, 1 In at 2.28 Å, 3 Na at 2.37–2.59 Å
O ×4 at 0.1071 0.9731 0.5942; neighbours 1 P at 1.54 Å, 1 Ti at 2.04 Å, 2 Na at 2.26–2.56 Å
O ×4 at 0.4278 0.4015 0.5898; neighbours 1 Si at 1.64 Å, 1 Ti at 1.91 Å, 2 Na at 2.42–2.60 Å
O ×4 at 0.4826 0.6824 0.5848; neighbours 1 P at 1.55 Å, 1 Ti at 2.16 Å, 3 Na at 2.30–2.76 Å
O ×4 at 0.2415 0.0837 0.7436; neighbours 1 Si at 1.59 Å, 1 In at 2.06 Å, 2 Na at 2.36–2.39 Å
O ×4 at 0.4233 0.1096 0.7413; neighbours 1 P at 1.52 Å, 1 In at 2.23 Å, 3 Na at 2.44–2.55 Å
O ×4 at 0.3472 0.8155 0.7469; neighbours 1 P at 1.52 Å, 1 In at 2.13 Å, 2 Na at 2.42–2.47 Å
O ×4 at 0.4196 0.9179 0.9112; neighbours 1 P at 1.55 Å, 1 Ti at 2.01 Å, 2 Na at 2.38 Å
O ×4 at 0.2525 0.8888 0.9152; neighbours 1 P at 1.56 Å, 1 Ti at 2.07 Å, 3 Na at 2.40–2.52 Å
O ×4 at 0.3232 0.1587 0.9196; neighbours 1 Si at 1.62 Å, 1 Ti at 1.97 Å, 2 Na at 2.37–2.39 Å
O ×4 at 0.0723 0.5812 0.0827; neighbours 1 P at 1.52 Å, 1 In at 2.16 Å, 2 Na at 2.31–2.63 Å
O ×4 at 0.2582 0.5766 0.0845; neighbours 1 Si at 1.63 Å, 1 In at 2.12 Å, 3 Na at 2.28–2.68 Å
O ×4 at 0.1412 0.2876 0.0636; neighbours 1 P at 1.51 Å, 1 In at 2.13 Å, 2 Na at 2.47–3.04 Å
O ×4 at 0.2612 0.4281 0.2569; neighbours 1 P at 1.54 Å, 1 Ti at 2.06 Å, 2 Na at 2.45–2.53 Å
O ×4 at 0.0861 0.3876 0.2530; neighbours 1 P at 1.53 Å, 1 Ti at 2.13 Å, 2 Na at 2.29–2.51 Å
O ×4 at 0.1568 0.6629 0.2551; neighbours 1 Si at 1.66 Å, 1 Ti at 1.90 Å, 3 Na at 2.40–2.94 Å
Volume 245.0 Å³ per formula unit, formation energy -1222 kcal/mol

---

### Na3InTiSiP2O12
Space group Cc (No. 9), 80 atoms in the conventional cell
Cell: a = 15.245 Å, b = 8.884 Å, c = 8.805 Å, β = 124.66 °
Na ×4 at 0.2466 0.7726 0.4903; neighbours 6 O at 2.27–2.55 Å
Na ×4 at 0.5031 0.8858 0.7495; neighbours 7 O at 2.35–2.88 Å
Na ×4 at 0.8185 0.0714 0.8997; neighbours 8 O at 2.38–2.98 Å
Ti ×4 at 0.6025 0.7420 0.1460; neighbours 6 O at 1.89–2.13 Å
In ×4 at 0.3965 0.7546 0.3579; neighbours 6 O at 1.97–2.20 Å
Si ×4 at 0.3532 0.1122 0.4461; neighbours 4 O at 1.57–1.68 Å
P ×4 at 0.5012 0.5425 0.7676; neighbours 4 O at 1.51–1.56 Å
P ×4 at 0.6474 0.0978 0.0481; neighbours 4 O at 1.51–1.56 Å
O ×4 at 0.3502 0.9323 0.4523; neighbours 1 Si at 1.60 Å, 1 In at 2.09 Å, 2 Na at 2.28–2.35 Å
O ×4 at 0.6534 0.9237 0.0562; neighbours 1 P at 1.55 Å, 1 Ti at 2.13 Å, 3 Na at 2.37–2.61 Å
O ×4 at 0.5559 0.4262 0.7137; neighbours 1 P at 1.56 Å, 1 Ti at 1.89 Å
O ×4 at 0.9390 0.9637 0.8292; neighbours 1 P at 1.51 Å, 1 In at 2.11 Å, 1 Na at 2.44 Å
O ×4 at 0.7418 0.1559 0.2322; neighbours 1 P at 1.52 Å, 1 In at 2.14 Å, 2 Na at 2.38–2.46 Å
O ×4 at 0.2500 0.1863 0.2574; neighbours 1 Si at 1.64 Å, 1 Ti at 1.94 Å, 2 Na at 2.35–2.41 Å
O ×4 at 0.6436 0.1412 0.8727; neighbours 1 P at 1.56 Å, 1 Ti at 2.01 Å, 2 Na at 2.61–2.88 Å
O ×4 at 0.3535 0.1861 0.6088; neighbours 1 Si at 1.57 Å, 1 In at 1.97 Å, 1 Na at 2.68 Å
O ×4 at 0.5483 0.1523 0.0321; neighbours 1 P at 1.51 Å, 1 In at 2.09 Å, 1 Na at 2.40 Å
O ×4 at 0.4656 0.1744 0.4756; neighbours 1 Si at 1.68 Å, 1 Ti at 1.90 Å, 2 Na at 2.42–2.98 Å
O ×4 at 0.4222 0.6406 0.6019; neighbours 1 P at 1.53 Å, 1 In at 2.20 Å, 3 Na at 2.45–2.55 Å
O ×4 at 0.5874 0.6430 0.9227; neighbours 1 P at 1.53 Å, 1 Ti at 2.04 Å, 2 Na at 2.27–2.53 Å
Volume 245.2 Å³ per formula unit, formation energy -1218 kcal/mol

---

### Na4YInSiP2O12
Space group P1 (No. 1), 126 atoms in the conventional cell
Cell: a = 9.117 Å, b = 9.139 Å, c = 22.149 Å, α = 90.08 °, β = 90.20 °, γ = 119.88 °
Na: neighbours 5 to 8 O at 2.24–3.04 Å
Y: neighbours 6 to 7 O at 2.14–2.74 Å
In: neighbours 6 O at 2.03–2.29 Å
Si: neighbours 4 O at 1.60–1.64 Å
P: neighbours 4 O at 1.52–1.56 Å
O: neighbours 0 to 1 P at 1.52–1.56 Å, 0 to 2 Y at 2.14–2.74 Å, 1 to 3 Na at 2.24–3.04 Å, 0 to 1 Si at 1.60–1.64 Å, 0 to 1 In at 2.03–2.29 Å
Volume 266.7 Å³ per formula unit, formation energy -1330 kcal/mol

---

### Na4InZrSi2PO12
Space group Cc (No. 9), 84 atoms in the conventional cell
Cell: a = 15.422 Å, b = 9.163 Å, c = 9.057 Å, β = 124.62 °
Na ×4 at 0.1767 0.9244 0.6154; neighbours 7 O at 2.40–2.99 Å
Na ×4 at 0.0269 0.3803 0.2318; neighbours 7 O at 2.34–2.97 Å
Na ×4 at 0.3183 0.4471 0.8901; neighbours 7 O at 2.43–2.91 Å
Na ×4 at 0.2624 0.2475 0.5153; neighbours 6 O at 2.37–2.57 Å
Zr ×4 at 0.1046 0.2520 0.6513; neighbours 6 O at 2.03–2.18 Å
In ×4 at 0.3931 0.2550 0.3414; neighbours 6 O at 2.04–2.27 Å
Si ×4 at 0.9985 0.0511 0.2514; neighbours 4 O at 1.61–1.64 Å
Si ×4 at 0.1496 0.5969 0.5417; neighbours 4 O at 1.60–1.64 Å
P ×4 at 0.3457 0.0982 0.9592; neighbours 4 O at 1.52–1.55 Å
O ×4 at 0.3227 0.1317 0.0983; neighbours 1 P at 1.52 Å, 1 In at 2.14 Å, 1 Na at 2.40 Å
O ×4 at 0.4189 0.4589 0.2764; neighbours 1 Si at 1.61 Å, 1 In at 2.06 Å, 2 Na at 2.45–2.91 Å
O ×4 at 0.5360 0.1522 0.4845; neighbours 1 Si at 1.60 Å, 1 In at 2.04 Å, 1 Na at 2.34 Å
O ×4 at 0.1646 0.3685 0.8805; neighbours 1 Si at 1.63 Å, 1 Zr at 2.03 Å, 2 Na at 2.43–2.89 Å
O ×4 at 0.0686 0.0610 0.7174; neighbours 1 Si at 1.64 Å, 1 Zr at 2.03 Å, 2 Na at 2.64–2.99 Å
O ×4 at 0.9560 0.3428 0.5251; neighbours 1 P at 1.55 Å, 1 Zr at 2.07 Å, 1 Na at 2.97 Å
O ×4 at 0.2348 0.3240 0.2312; neighbours 1 Si at 1.62 Å, 1 In at 2.14 Å, 3 Na at 2.45 Å
O ×4 at 0.4262 0.3378 0.5882; neighbours 1 Si at 1.61 Å, 1 In at 2.13 Å, 3 Na at 2.37–2.55 Å
O ×4 at 0.3379 0.0660 0.4297; neighbours 1 P at 1.52 Å, 1 In at 2.27 Å, 3 Na at 2.40–2.68 Å
O ×4 at 0.2666 0.1762 0.7799; neighbours 1 P at 1.54 Å, 1 Zr at 2.18 Å, 3 Na at 2.45–2.67 Å
O ×4 at 0.0842 0.1459 0.4289; neighbours 1 Si at 1.63 Å, 1 Zr at 2.09 Å, 3 Na at 2.50–2.60 Å
O ×4 at 0.1574 0.4191 0.5623; neighbours 1 Si at 1.64 Å, 1 Zr at 2.10 Å, 3 Na at 2.46–2.58 Å
Volume 263.3 Å³ per formula unit, formation energy -1343 kcal/mol

---

### Na5In2Zr2SiP5O24
Space group P1 (No. 1), 117 atoms in the conventional cell
Cell: a = 8.944 Å, b = 8.949 Å, c = 22.132 Å, α = 89.94 °, β = 89.92 °, γ = 60.06 °
Na: neighbours 6 to 8 O at 2.31–3.03 Å
Zr: neighbours 6 O at 1.97–2.20 Å
In: neighbours 6 O at 2.04–2.22 Å
Si: neighbours 4 O at 1.60–1.65 Å
P: neighbours 4 O at 1.50–1.57 Å
O: neighbours 0 to 1 P at 1.50–1.57 Å, 0 to 1 In at 2.04–2.22 Å, 0 to 3 Na at 2.31–3.03 Å, 0 to 1 Zr at 1.97–2.20 Å, 0 to 1 Si at 1.60–1.65 Å
Volume 511.7 Å³ per formula unit, formation energy -2462 kcal/mol

---

### Na3InZrSiP2O12
Space group Cc (No. 9), 240 atoms in the conventional cell
Cell: a = 15.605 Å, b = 9.000 Å, c = 22.145 Å, β = 90.22 °
Na ×4 at 0.5003 0.5058 0.4981; neighbours 6 O at 2.37–2.66 Å
Na ×4 at 0.8338 0.5105 0.8285; neighbours 6 O at 2.38–2.60 Å
Na ×4 at 0.6552 0.9501 0.1611; neighbours 6 O at 2.36–2.81 Å
Na ×4 at 0.5027 0.1374 0.2456; neighbours 7 O at 2.36–2.77 Å
Na ×4 at 0.8128 0.1803 0.2305; neighbours 6 O at 2.35–2.74 Å
Na ×4 at 0.8307 0.1406 0.5770; neighbours 8 O at 2.33–2.95 Å
Na ×4 at 0.6597 0.7042 0.5967; neighbours 7 O at 2.38–2.75 Å
Na ×4 at 0.8514 0.1739 0.9174; neighbours 7 O at 2.33–3.04 Å
Na ×4 at 0.6688 0.6399 0.9098; neighbours 7 O at 2.34–2.82 Å
Zr ×4 at 0.5008 0.4981 0.6480; neighbours 6 O at 2.01–2.18 Å
Zr ×4 at 0.8373 0.4942 0.9788; neighbours 6 O at 2.02–2.17 Å
Zr ×4 at 0.6666 0.9999 0.3150; neighbours 6 O at 1.97–2.17 Å
In ×4 at 0.5034 0.5046 0.3538; neighbours 6 O at 2.05–2.27 Å
In ×4 at 0.8297 0.4975 0.6831; neighbours 6 O at 2.05–2.23 Å
In ×4 at 0.6668 0.0014 0.0170; neighbours 6 O at 2.06–2.19 Å
Si ×4 at 0.6500 0.3506 0.2531; neighbours 4 O at 1.60–1.66 Å
Si ×4 at 0.8334 0.8051 0.5809; neighbours 4 O at 1.61–1.63 Å
Si ×4 at 0.8188 0.8494 0.9195; neighbours 4 O at 1.61–1.65 Å
P ×4 at 0.8526 0.8487 0.2538; neighbours 4 O at 1.52–1.55 Å
P ×4 at 0.5002 0.7952 0.2509; neighbours 4 O at 1.50–1.55 Å
P ×4 at 0.6850 0.3566 0.5779; neighbours 4 O at 1.51–1.54 Å
P ×4 at 0.9820 0.3592 0.5887; neighbours 4 O at 1.52–1.55 Å
P ×4 at 0.5173 0.8593 0.9113; neighbours 4 O at 1.50–1.54 Å
P ×4 at 0.6650 0.2982 0.9235; neighbours 4 O at 1.52–1.55 Å
O ×4 at 0.9016 0.8824 0.3117; neighbours 1 P at 1.52 Å, 1 In at 2.14 Å, 1 Na at 2.52 Å
O ×4 at 0.9931 0.2019 0.3070; neighbours 1 P at 1.50 Å, 1 In at 2.06 Å
O ×4 at 0.6076 0.4047 0.3149; neighbours 1 Si at 1.60 Å, 1 In at 2.05 Å, 1 Na at 2.34 Å
O ×4 at 0.5853 0.6193 0.6959; neighbours 1 Si at 1.64 Å, 1 Zr at 2.01 Å, 2 Na at 2.60–2.77 Å
O ×4 at 0.5065 0.3059 0.6946; neighbours 1 P at 1.55 Å, 1 Zr at 2.02 Å
O ×4 at 0.8964 0.0754 0.6990; neighbours 1 P at 1.55 Å, 1 Zr at 2.10 Å, 2 Na at 2.74–2.95 Å
O ×4 at 0.7512 0.3598 0.6291; neighbours 1 P at 1.53 Å, 1 In at 2.11 Å, 1 Na at 2.60 Å
O ×4 at 0.8185 0.6948 0.6372; neighbours 1 Si at 1.61 Å, 1 In at 2.05 Å, 2 Na at 2.35–2.63 Å
O ×4 at 0.9461 0.4108 0.6488; neighbours 1 P at 1.52 Å, 1 In at 2.12 Å, 1 Na at 2.36 Å
O ×4 at 0.9209 0.5947 0.0369; neighbours 1 P at 1.54 Å, 1 Zr at 2.04 Å, 1 Na at 2.91 Å
O ×4 at 0.8397 0.2923 0.0189; neighbours 1 Si at 1.63 Å, 1 Zr at 2.02 Å, 1 Na at 2.49 Å
O ×4 at 0.7268 0.5813 0.0201; neighbours 1 P at 1.54 Å, 1 Zr at 2.11 Å, 1 Na at 2.65 Å
O ×4 at 0.5698 0.9283 0.9609; neighbours 1 P at 1.50 Å, 1 In at 2.06 Å
O ×4 at 0.6630 0.2225 0.9848; neighbours 1 P at 1.52 Å, 1 In at 2.11 Å, 1 Na at 2.56 Å
O ×4 at 0.7749 0.9057 0.9810; neighbours 1 Si at 1.61 Å, 1 In at 2.06 Å, 2 Na at 2.33–3.04 Å
O ×4 at 0.7532 0.1075 0.3635; neighbours 1 Si at 1.65 Å, 1 Zr at 1.97 Å, 1 Na at 2.82 Å
O ×4 at 0.6648 0.8179 0.3725; neighbours 1 P at 1.54 Å, 1 Zr at 2.07 Å
O ×4 at 0.5537 0.0947 0.3494; neighbours 1 P at 1.54 Å, 1 Zr at 2.10 Å, 1 Na at 2.46 Å
O ×4 at 0.9088 0.0648 0.4155; neighbours 1 Si at 1.61 Å, 1 In at 2.09 Å, 2 Na at 2.33–2.38 Å
O ×4 at 0.5913 0.5917 0.4202; neighbours 1 P at 1.52 Å, 1 In at 2.15 Å, 2 Na at 2.37–2.42 Å
O ×4 at 0.5160 0.3101 0.4183; neighbours 1 P at 1.53 Å, 1 In at 2.27 Å, 3 Na at 2.44–2.57 Å
O ×4 at 0.6068 0.4570 0.5900; neighbours 1 P at 1.54 Å, 1 Zr at 2.13 Å, 2 Na at 2.38–2.66 Å
O ×4 at 0.9187 0.9099 0.5854; neighbours 1 Si at 1.63 Å, 1 Zr at 2.04 Å, 2 Na at 2.47–2.50 Å
O ×4 at 0.9839 0.1869 0.5874; neighbours 1 P at 1.55 Å, 1 Zr at 2.18 Å, 3 Na at 2.44–2.75 Å
O ×4 at 0.7443 0.5809 0.7463; neighbours 1 Si at 1.60 Å, 1 In at 2.08 Å, 2 Na at 2.38–2.43 Å
O ×4 at 0.9203 0.6074 0.7470; neighbours 1 P at 1.53 Å, 1 In at 2.23 Å, 3 Na at 2.42–2.57 Å
O ×4 at 0.8507 0.3192 0.7472; neighbours 1 P at 1.52 Å, 1 In at 2.17 Å, 2 Na at 2.40–2.51 Å
O ×4 at 0.9235 0.4143 0.9135; neighbours 1 P at 1.54 Å, 1 Zr at 2.11 Å, 2 Na at 2.44–2.50 Å
O ×4 at 0.7498 0.3872 0.9163; neighbours 1 P at 1.55 Å, 1 Zr at 2.17 Å, 3 Na at 2.49–2.61 Å
O ×4 at 0.8238 0.6686 0.9186; neighbours 1 Si at 1.63 Å, 1 Zr at 2.07 Å, 2 Na at 2.44–2.46 Å
O ×4 at 0.5725 0.0820 0.0824; neighbours 1 P at 1.52 Å, 1 In at 2.19 Å, 2 Na at 2.38–2.47 Å
O ×4 at 0.7509 0.0836 0.0850; neighbours 1 Si at 1.63 Å, 1 In at 2.13 Å, 3 Na at 2.38–2.56 Å
O ×4 at 0.6563 0.8033 0.0720; neighbours 1 P at 1.51 Å, 1 In at 2.17 Å, 2 Na at 2.37–2.77 Å
O ×4 at 0.7620 0.9159 0.2557; neighbours 1 P at 1.54 Å, 1 Zr at 2.13 Å, 2 Na at 2.57–2.69 Å
O ×4 at 0.5803 0.8947 0.2509; neighbours 1 P at 1.54 Å, 1 Zr at 2.17 Å, 2 Na at 2.36–2.50 Å
O ×4 at 0.6602 0.1676 0.2523; neighbours 1 Si at 1.66 Å, 1 Zr at 2.05 Å, 3 Na at 2.43–2.81 Å
Volume 259.2 Å³ per formula unit, formation energy -1268 kcal/mol